## Relaxed crystal structure (calculated, from a machine-learned potential, ±0.7 kcal/mol per atom)

### CdXe4As2F20
Space group P2_12_12_1 (No. 19), 108 atoms in the conventional cell
Cell: a = 8.652 Å, b = 13.283 Å, c = 16.402 Å
Cd ×4 at 0.1331 0.9516 0.5943
As ×4 at 0.7285 0.7086 0.2213
As ×4 at 0.0252 0.9915 0.0105
Xe ×4 at 0.4330 0.3421 0.5459
Xe ×4 at 0.2753 0.8633 0.2860
Xe ×4 at 0.2522 0.4647 0.7761
Xe ×4 at 0.1743 0.3158 0.0426
F ×4 at 0.8578 0.9407 0.0469
F ×4 at 0.1034 0.0434 0.7094
F ×4 at 0.8343 0.2723 0.1395
F ×4 at 0.5751 0.3967 0.4551
F ×4 at 0.0273 0.6071 0.4511
F ×4 at 0.3213 0.3094 0.2177
F ×4 at 0.4173 0.7517 0.7782
F ×4 at 0.6907 0.7768 0.1356
F ×4 at 0.3892 0.5095 0.6884
F ×4 at 0.8899 0.9159 0.6299
F ×4 at 0.1512 0.7845 0.5538
F ×4 at 0.7004 0.4530 0.0202
F ×4 at 0.3808 0.0321 0.6037
F ×4 at 0.2050 0.7076 0.1316
F ×4 at 0.9589 0.3331 0.7276
F ×4 at 0.2790 0.8960 0.8334
F ×4 at 0.5096 0.0799 0.9709
F ×4 at 0.2706 0.8606 0.6886
F ×4 at 0.5557 0.9791 0.4183
F ×4 at 0.5862 0.6217 0.0244
Volume 471.3 Å³ per formula unit, formation energy −958 kcal/mol

---

## Relaxed crystal structures (±0.03 eV/atom)

MgGeS3O12
Space group R3c (No. 161), 102 atoms in the conventional cell
Cell: a = 8.069 Å, c = 22.572 Å
Mg ×6 at 0.6667 0.3333 0.6879
Ge ×6 at 0.6667 0.3333 0.9875
S ×18 at 0.6040 0.6390 0.9173
O ×18 at 0.5477 0.7221 0.9635
O ×18 at 0.7764 0.9104 0.6984
O ×18 at 0.6352 0.0990 0.7320
O ×18 at 0.5750 0.4492 0.9359
Volume 212.1 Å³ per formula unit, formation energy -1.788 eV/atom
Same arrangement of atoms: BiTiP3O12, ZnTiS3O12, ZnGeS3O12

Sn2N2O
Space group P-3m1 (No. 164), 40 atoms in the conventional cell
Cell: a = 6.337 Å, c = 15.520 Å
Sn ×2 at 0.6667 0.3333 0.4552
Sn ×2 at 0.6667 0.3333 0.8318
Sn ×3 at 0.5000 0.0000 0.0000
Sn ×6 at 0.8320 0.1680 0.6657
Sn ×2 at 0.0000 0.0000 0.1282
Sn ×1 at 0.0000 0.0000 0.5000
N ×2 at 0.6667 0.3333 0.5888
N ×6 at 0.8217 0.1783 0.9178
N ×6 at 0.8451 0.1549 0.4127
N ×2 at 0.0000 0.0000 0.2609
O ×6 at 0.5239 0.4761 0.7428
O ×2 at 0.6667 0.3333 0.0632
Volume 67.5 Å³ per formula unit, formation energy -0.489 eV/atom